## Relaxed crystal structures (calculated, machine-learned potential, ±0.05 eV per atom)

### Mn3BiO8
Space group R-3m (No. 166), 36 atoms in the conventional cell
Cell: a = 5.649 Å, c = 16.154 Å
Mn ×9; neighbours 6 O at 1.90 Å
Bi ×3; neighbours 6 O at 2.24 Å
O ×18; neighbours 2 Mn at 1.90 Å, 1 Bi at 2.24 Å
O ×6; neighbours 3 Mn at 1.91 Å
Volume 148.8 Å³ per formula unit, formation energy -17.80 eV per formula unit
Same arrangement of atoms: Co3BiO8

### CoH24C6N4Br2O6
Space group Cmcm (No. 63), 172 atoms in the conventional cell
Cell: a = 14.838 Å, b = 9.034 Å, c = 13.718 Å
Co ×4; neighbours 4 O at 2.08–2.11 Å, 2 N at 2.08 Å
H ×16; neighbours 1 C at 1.09 Å
H ×16; neighbours 1 C at 1.09 Å
H ×16; neighbours 1 C at 1.09 Å
H ×8; neighbours 1 O at 0.97 Å
H ×8; neighbours 1 O at 0.98 Å
H ×16; neighbours 1 O at 0.98 Å
H ×16; neighbours 1 O at 0.98 Å
C ×16; neighbours 3 H at 1.09 Å, 1 N at 1.46 Å
C ×8; neighbours 2 N at 1.17–1.30 Å
Br ×8
N ×8; neighbours 3 C at 1.30–1.46 Å
N ×8; neighbours 1 C at 1.17 Å, 1 Co at 2.08 Å
O ×8; neighbours 2 H at 0.98 Å, 1 Co at 2.08 Å
O ×8; neighbours 2 H at 0.98 Å, 1 Co at 2.11 Å
O ×8; neighbours 2 H at 0.97 Å
Volume 459.7 Å³ per formula unit, formation energy -22.95 eV per formula unit

### TlMnZrF7
Space group Cmcm (No. 63), 40 atoms in the conventional cell
Cell: a = 6.642 Å, b = 10.935 Å, c = 8.248 Å
Zr ×4; neighbours 7 F at 2.02–2.10 Å
Mn ×4; neighbours 7 F at 2.11–2.25 Å
Tl ×4; neighbours 8 F at 2.90–2.92 Å
F ×8; neighbours 1 Zr at 2.08 Å, 1 Mn at 2.25 Å, 2 Tl at 2.90 Å
F ×8; neighbours 1 Zr at 2.02 Å, 1 Mn at 2.11 Å
F ×8; neighbours 1 Zr at 2.10 Å, 1 Mn at 2.15 Å, 2 Tl at 2.92 Å
F ×4; neighbours 1 Zr at 2.03 Å, 1 Mn at 2.14 Å
Volume 149.8 Å³ per formula unit, formation energy -32.77 eV per formula unit


## Relaxed crystal structure (±3 kJ/mol per atom)

### SrTb2S4
Space group Pnma (No. 62), 28 atoms in the conventional cell
Cell: a = 11.863 Å, b = 3.991 Å, c = 14.314 Å
Sr ×4 at 0.2548 0.7500 0.3395; neighbours 8 S at 3.08–3.33 Å
Tb ×4 at 0.9256 0.7500 0.3912; neighbours 6 S at 2.71–2.76 Å
Tb ×4 at 0.9220 0.7500 0.8978; neighbours 6 S at 2.68–2.77 Å
S ×4 at 0.7110 0.7500 0.8215; neighbours 3 Tb at 2.73–2.76 Å, 2 Sr at 3.08 Å
S ×4 at 0.6342 0.7500 0.5241; neighbours 3 Tb at 2.75–2.77 Å, 2 Sr at 3.09 Å
S ×4 at 0.5168 0.7500 0.2836; neighbours 3 Tb at 2.68–2.73 Å, 2 Sr at 3.21–3.33 Å
S ×4 at 0.9174 0.7500 0.5806; neighbours 3 Tb at 2.71–2.76 Å, 2 Sr at 3.08 Å
Volume 169.4 Å³ per formula unit, formation energy -1645 kJ/mol